Crystal structures (computed, ±0.03 eV per atom)

### Ho3SbO3
Space group C2/m (No. 12), 28 atoms in the conventional cell
Cell: a = 12.983 Å, b = 3.794 Å, c = 11.616 Å, β = 118.34 °
Ho ×4 at 0.3808 0.5000 0.5573
Ho ×4 at 0.1572 0.5000 0.2070
Ho ×4 at 0.6288 0.5000 0.8990
Sb ×4 at 0.6185 0.0000 0.6794
O ×4 at 0.6894 0.0000 0.4087
O ×4 at 0.1641 0.5000 0.0149
O ×4 at 0.5624 0.5000 0.1934
Volume 125.9 Å³ per formula unit, formation energy -22.06 eV per formula unit

### Ba2MgY2Fe4O10
Space group P1 (No. 1), 19 atoms in the conventional cell
Cell: a = 3.880 Å, b = 7.502 Å, c = 9.381 Å, α = 89.94 °, β = 78.28 °, γ = 89.74 °
Ba ×1 at 0.2544 0.0007 0.5511
Ba ×1 at 0.0202 0.0003 0.0412
Y ×1 at 0.0284 0.5001 0.0107
Y ×1 at 0.8311 0.5019 0.3970
Mg ×1 at 0.2099 0.5006 0.6451
Fe ×1 at 0.4173 0.2558 0.2366
Fe ×1 at 0.6302 0.7545 0.8051
Fe ×1 at 0.4159 0.7449 0.2356
Fe ×1 at 0.6307 0.2460 0.8053
O ×1 at 0.3024 0.3316 0.4599
O ×1 at 0.2991 0.6703 0.4614
O ×1 at 0.5280 0.3089 0.0122
O ×1 at 0.5279 0.6894 0.0113
O ×1 at 0.1361 0.3071 0.7921
O ×1 at 0.9300 0.6850 0.2147
O ×1 at 0.9284 0.3162 0.2157
O ×1 at 0.1369 0.6938 0.7922
O ×1 at 0.4265 0.0010 0.2436
O ×1 at 0.6632 0.0004 0.7359
Volume 267.3 Å³ per formula unit, formation energy -46.35 eV per formula unit